Crystal structures (calculated, ±0.03 eV/atom)

### Ba2CuC12O18
Space group P-1 (No. 2), 33 atoms in the conventional cell
Cell: a = 7.676 Å, b = 7.718 Å, c = 9.566 Å, α = 107.24 °, β = 94.67 °, γ = 114.97 °
Ba ×2 at 0.7980 0.1735 0.4621; neighbours 9 O at 2.59–3.01 Å
Cu ×1 at 0.0000 0.0000 0.0000; neighbours 6 O at 1.94–2.20 Å
C ×2 at 0.7922 0.5630 0.0138; neighbours 1 O at 1.22 Å, 2 C at 1.50–1.52 Å
C ×2 at 0.7561 0.3978 0.8639; neighbours 1 O at 1.21 Å, 2 C at 1.52 Å
C ×2 at 0.5705 0.2499 0.8962; neighbours 1 O at 1.21 Å, 2 C at 1.51–1.53 Å
C ×2 at 0.6090 0.4172 0.0441; neighbours 1 O at 1.22 Å, 2 C at 1.50 Å
C ×2 at 0.6413 0.5255 0.4873; neighbours 1 O at 1.25 Å, 2 C at 1.47 Å
C ×2 at 0.4694 0.3571 0.5044; neighbours 1 O at 1.25 Å, 2 C at 1.47 Å
O ×2 at 0.8433 0.8207 0.7960; neighbours 1 O at 1.29 Å, 1 Cu at 1.94 Å
O ×2 at 0.9793 0.1584 0.1945; neighbours 1 O at 1.29 Å, 1 Cu at 1.96 Å, 1 Ba at 3.01 Å
O ×2 at 0.9879 0.9600 0.4254; neighbours 1 O at 1.34 Å, 2 Ba at 2.59 Å
O ×2 at 0.9151 0.7421 0.0796; neighbours 1 C at 1.22 Å, 1 Cu at 2.20 Å
O ×2 at 0.8369 0.3912 0.7605; neighbours 1 C at 1.21 Å, 1 Ba at 2.77 Å
O ×2 at 0.4435 0.0741 0.8283; neighbours 1 C at 1.21 Å, 1 Ba at 2.80 Å
O ×2 at 0.5140 0.4375 0.1386; neighbours 1 C at 1.22 Å
O ×2 at 0.8081 0.5441 0.4731; neighbours 1 C at 1.25 Å, 2 Ba at 2.76–2.80 Å
O ×2 at 0.4449 0.1882 0.5086; neighbours 1 C at 1.25 Å, 2 Ba at 2.74–2.83 Å
Volume 476.5 Å³ per formula unit, formation energy -0.748 eV/atom

### Ba2CuC12O18
Space group P1 (No. 1), 33 atoms in the conventional cell
Cell: a = 7.603 Å, b = 7.622 Å, c = 11.132 Å, α = 94.42 °, β = 103.72 °, γ = 114.83 °
Ba ×1 at 0.0912 0.2710 0.4198; neighbours 8 O at 2.63–2.90 Å
Ba ×1 at 0.7840 0.6972 0.5745; neighbours 8 O at 2.61–2.89 Å
Cu ×1 at 0.0026 0.1668 0.9609; neighbours 2 C at 1.88–1.93 Å, 2 O at 2.08–2.11 Å
C ×1 at 0.4480 0.7728 0.7651; neighbours 1 O at 1.13 Å
C ×1 at 0.6462 0.1811 0.2467; neighbours 1 O at 1.13 Å
C ×1 at 0.6301 0.6978 0.2849; neighbours 1 O at 1.13 Å
C ×1 at 0.2357 0.1979 0.6942; neighbours 1 O at 1.13 Å
C ×1 at 0.2847 0.8639 0.9855; neighbours 1 O at 1.13 Å
C ×1 at 0.8338 0.2808 0.8934; neighbours 1 O at 1.13 Å, 1 Cu at 1.88 Å
C ×1 at 0.2929 0.3123 0.9934; neighbours 1 O at 1.13 Å, 1 Cu at 1.93 Å
C ×1 at 0.9621 0.6058 0.1842; neighbours 1 O at 1.13 Å
C ×1 at 0.4692 0.1298 0.5033; neighbours 1 O at 1.25 Å, 2 C at 1.47 Å
C ×1 at 0.4030 0.8337 0.4874; neighbours 1 O at 1.25 Å, 2 C at 1.47 Å
C ×1 at 0.2852 0.9454 0.4874; neighbours 1 O at 1.25 Å, 2 C at 1.47 Å
C ×1 at 0.5853 0.0171 0.4995; neighbours 1 O at 1.25 Å, 2 C at 1.47 Å
O ×1 at 0.0319 0.1644 0.1540; neighbours 1 O at 1.34 Å, 1 Cu at 2.11 Å, 1 Ba at 2.88 Å
O ×1 at 0.8938 0.9324 0.8102; neighbours 1 O at 1.34 Å, 1 Cu at 2.08 Å, 1 Ba at 2.79 Å
O ×1 at 0.8937 0.7609 0.8283; neighbours 1 O at 1.34 Å, 1 Ba at 2.69 Å
O ×1 at 0.1822 0.3467 0.2071; neighbours 1 O at 1.34 Å, 1 Ba at 2.66 Å
O ×1 at 0.0070 0.5028 0.5718; neighbours 1 O at 1.34 Å, 2 Ba at 2.68–2.72 Å
O ×1 at 0.9039 0.4843 0.4521; neighbours 1 O at 1.34 Å, 2 Ba at 2.61–2.63 Å
O ×1 at 0.4435 0.6273 0.7827; neighbours 1 C at 1.13 Å
O ×1 at 0.4992 0.1916 0.2311; neighbours 1 C at 1.13 Å
O ×1 at 0.5991 0.7578 0.1972; neighbours 1 C at 1.13 Å
O ×1 at 0.3050 0.1243 0.7609; neighbours 1 C at 1.13 Å
O ×1 at 0.2448 0.7029 0.9822; neighbours 1 C at 1.13 Å
O ×1 at 0.7389 0.3508 0.8459; neighbours 1 C at 1.13 Å
O ×1 at 0.4621 0.3991 0.0131; neighbours 1 C at 1.13 Å
O ×1 at 0.0974 0.7555 0.2060; neighbours 1 C at 1.13 Å
O ×1 at 0.4955 0.3047 0.5147; neighbours 1 C at 1.25 Å, 2 Ba at 2.77–2.90 Å
O ×1 at 0.3802 0.6604 0.4818; neighbours 1 C at 1.25 Å, 2 Ba at 2.76–2.88 Å
O ×1 at 0.1070 0.9162 0.4782; neighbours 1 C at 1.25 Å, 2 Ba at 2.84–2.87 Å
O ×1 at 0.7609 0.0445 0.5025; neighbours 1 C at 1.25 Å, 2 Ba at 2.80–2.89 Å
Volume 557.2 Å³ per formula unit, formation energy -0.813 eV/atom

### Ba2GdC2O6F3
Space group Pbcn (No. 60), 56 atoms in the conventional cell
Cell: a = 9.466 Å, b = 6.909 Å, c = 11.809 Å
Ba ×8 at 0.3800 0.7402 0.9288; neighbours 4 F at 2.57–2.80 Å, 5 O at 2.75–2.85 Å
Gd ×4 at 0.0000 0.7732 0.7500; neighbours 3 F at 2.30 Å, 6 O at 2.42–2.52 Å
C ×8 at 0.3052 0.9789 0.6777; neighbours 3 O at 1.27–1.29 Å
O ×8 at 0.2018 0.8818 0.6406; neighbours 1 C at 1.27 Å, 1 Gd at 2.42 Å, 1 Ba at 2.75 Å
O ×8 at 0.4121 0.0194 0.6142; neighbours 1 C at 1.29 Å, 1 Gd at 2.52 Å, 2 Ba at 2.76–2.80 Å
O ×8 at 0.8093 0.5416 0.7190; neighbours 1 C at 1.29 Å, 1 Gd at 2.44 Å, 2 Ba at 2.80–2.85 Å
F ×4 at 0.5000 0.6062 0.7500; neighbours 1 Gd at 2.30 Å, 2 Ba at 2.57 Å
F ×8 at 0.9042 0.8502 0.5754; neighbours 1 Gd at 2.31 Å, 3 Ba at 2.70–2.80 Å
Volume 193.1 Å³ per formula unit, formation energy -3.096 eV/atom

### Ba2LaC3O9F
Space group P2_1/m (No. 11), 32 atoms in the conventional cell
Cell: a = 6.613 Å, b = 5.078 Å, c = 13.049 Å, β = 102.63 °
Ba ×2 at 0.7251 0.7500 0.4165; neighbours 11 O at 2.66–2.97 Å
Ba ×2 at 0.2152 0.2500 0.9251; neighbours 3 F at 2.70–2.85 Å, 7 O at 2.76–2.86 Å
La ×2 at 0.7735 0.7500 0.7615; neighbours 1 F at 2.43 Å, 9 O at 2.49–2.71 Å
C ×2 at 0.2543 0.7500 0.4286; neighbours 3 O at 1.27–1.29 Å
C ×2 at 0.3333 0.7500 0.1282; neighbours 3 O at 1.28–1.30 Å
C ×2 at 0.2142 0.7500 0.7263; neighbours 3 O at 1.28 Å
O ×4 at 0.8785 0.0325 0.2626; neighbours 1 C at 1.29 Å, 1 La at 2.63 Å, 2 Ba at 2.79–2.83 Å
O ×4 at 0.4034 0.5294 0.1041; neighbours 1 C at 1.28 Å, 1 La at 2.71 Å, 2 Ba at 2.78–2.86 Å
O ×2 at 0.8077 0.2500 0.8167; neighbours 1 C at 1.30 Å, 2 La at 2.64 Å, 1 Ba at 2.76 Å
O ×2 at 0.6110 0.2500 0.3000; neighbours 1 C at 1.28 Å, 1 La at 2.49 Å, 2 Ba at 2.97 Å
O ×2 at 0.8673 0.2500 0.5083; neighbours 1 C at 1.27 Å, 3 Ba at 2.66–2.88 Å
O ×4 at 0.6772 0.4690 0.6006; neighbours 1 C at 1.29 Å, 1 La at 2.50 Å, 2 Ba at 2.85–2.87 Å
F ×2 at 0.0203 0.7500 0.9296; neighbours 1 La at 2.43 Å, 3 Ba at 2.70–2.85 Å
Volume 213.8 Å³ per formula unit, formation energy -2.725 eV/atom

### Ba6MgSc2C2O6F14
Space group C2 (No. 5), 62 atoms in the conventional cell
Cell: a = 13.101 Å, b = 11.671 Å, c = 5.987 Å, β = 90.00 °
Ba ×4 at 0.1389 0.7400 0.8104; neighbours 7 F at 2.56–2.90 Å, 3 O at 2.80–3.28 Å
Ba ×4 at 0.1106 0.2898 0.7599; neighbours 6 F at 2.57–3.17 Å, 3 O at 2.68–2.87 Å
Ba ×4 at 0.5973 0.5077 0.2638; neighbours 11 F at 2.61–3.46 Å
Mg ×2 at 0.0000 0.5939 0.5000; neighbours 1 F at 1.94 Å, 4 O at 1.95–2.15 Å
Sc ×4 at 0.7838 0.5022 0.7658; neighbours 5 F at 2.04–2.23 Å, 2 O at 2.16–2.18 Å
C ×4 at 0.9840 0.5091 0.8742; neighbours 3 O at 1.39–1.42 Å, 1 C at 1.56 Å
O ×4 at 0.0712 0.5152 0.7410; neighbours 1 C at 1.39 Å, 1 Mg at 1.95 Å, 2 Ba at 2.68–2.80 Å
O ×4 at 0.0796 0.6025 0.1872; neighbours 1 C at 1.42 Å, 1 Mg at 2.15 Å, 1 Sc at 2.16 Å, 2 Ba at 2.88–3.28 Å
O ×4 at 0.9259 0.4113 0.8303; neighbours 1 C at 1.40 Å, 1 Sc at 2.18 Å, 2 Ba at 2.84–2.87 Å
F ×2 at 0.0000 0.1489 0.0000; neighbours 4 Ba at 2.61 Å
F ×4 at 0.6169 0.4816 0.7071; neighbours 1 Sc at 2.23 Å, 4 Ba at 2.68–3.36 Å
F ×2 at 0.0000 0.8592 0.0000; neighbours 4 Ba at 2.56–2.67 Å
F ×4 at 0.7370 0.3956 0.0289; neighbours 1 Sc at 2.10 Å, 3 Ba at 2.58–2.67 Å
F ×4 at 0.7564 0.6150 0.5096; neighbours 1 Sc at 2.05 Å, 3 Ba at 2.77–3.17 Å
F ×4 at 0.7212 0.6249 0.9806; neighbours 1 Sc at 2.09 Å, 3 Ba at 2.59–2.75 Å
F ×4 at 0.7643 0.3701 0.5457; neighbours 1 Sc at 2.04 Å, 3 Ba at 2.63–3.20 Å
F ×2 at 0.0000 0.7599 0.5000; neighbours 1 Mg at 1.94 Å, 4 Ba at 2.61–3.46 Å
F ×2 at 0.0000 0.1655 0.5000; neighbours 4 Ba at 2.57–2.65 Å
Volume 457.7 Å³ per formula unit, formation energy -3.578 eV/atom

### Ba6MgSc2C2O6F14
Space group P1 (No. 1), 31 atoms in the conventional cell
Cell: a = 6.134 Å, b = 8.787 Å, c = 9.966 Å, α = 89.34 °, β = 87.00 °, γ = 86.50 °
Ba ×1 at 0.3024 0.8140 0.6065; neighbours 6 F at 2.57–3.40 Å, 4 O at 2.63–3.21 Å
Ba ×1 at 0.7815 0.5473 0.8659; neighbours 7 F at 2.59–3.49 Å, 2 O at 2.83–3.04 Å
Ba ×1 at 0.3075 0.4197 0.2468; neighbours 4 F at 2.53–2.86 Å, 3 O at 2.68–3.03 Å
Ba ×1 at 0.7492 0.0287 0.8413; neighbours 9 F at 2.60–3.35 Å
Ba ×1 at 0.2476 0.8515 0.0476; neighbours 8 F at 2.62–2.85 Å
Ba ×1 at 0.7682 0.2639 0.5099; neighbours 6 F at 2.51–3.14 Å, 4 O at 2.71–3.26 Å
Mg ×1 at 0.8461 0.1501 0.1772; neighbours 3 F at 1.93–2.06 Å
Sc ×1 at 0.2585 0.2282 0.7191; neighbours 5 F at 1.98–2.16 Å, 2 O at 2.12–2.42 Å
Sc ×1 at 0.7216 0.7471 0.2363; neighbours 5 F at 1.99–2.19 Å, 2 O at 2.21 Å
C ×1 at 0.2245 0.4746 0.5630; neighbours 3 O at 1.26–1.32 Å
C ×1 at 0.7166 0.6201 0.4752; neighbours 3 O at 1.27–1.31 Å
O ×1 at 0.1970 0.5749 0.4724; neighbours 1 C at 1.26 Å, 2 Ba at 2.63–2.68 Å
O ×1 at 0.7372 0.7633 0.4585; neighbours 1 C at 1.28 Å, 1 Sc at 2.23 Å, 1 Ba at 2.99 Å
O ×1 at 0.1989 0.5006 0.6884; neighbours 1 C at 1.27 Å, 1 Sc at 2.42 Å, 2 Ba at 2.96–3.04 Å
O ×1 at 0.2817 0.3333 0.5269; neighbours 1 C at 1.32 Å, 1 Sc at 2.12 Å, 3 Ba at 2.88–3.26 Å
O ×1 at 0.6967 0.5569 0.5898; neighbours 1 C at 1.27 Å, 3 Ba at 2.71–3.21 Å
O ×1 at 0.7076 0.5407 0.3652; neighbours 1 C at 1.31 Å, 1 Sc at 2.21 Å, 2 Ba at 2.83–3.03 Å
F ×1 at 0.5885 0.1971 0.2935; neighbours 1 Mg at 1.94 Å, 2 Ba at 2.56–2.58 Å
F ×1 at 0.2865 0.0668 0.8627; neighbours 1 Sc at 2.01 Å, 4 Ba at 2.64–3.40 Å
F ×1 at 0.6694 0.8725 0.0612; neighbours 1 Sc at 2.08 Å, 3 Ba at 2.61–3.49 Å
F ×1 at 0.5132 0.7788 0.8217; neighbours 4 Ba at 2.57–2.77 Å
F ×1 at 0.5020 0.0776 0.6274; neighbours 1 Sc at 2.11 Å, 3 Ba at 2.61–2.70 Å
F ×1 at 0.5497 0.6030 0.1038; neighbours 1 Sc at 2.19 Å, 3 Ba at 2.62–2.85 Å
F ×1 at 0.9461 0.2877 0.7690; neighbours 1 Sc at 1.99 Å, 3 Ba at 2.61–2.87 Å
F ×1 at 0.5216 0.3113 0.7918; neighbours 1 Sc at 1.98 Å, 3 Ba at 2.82–3.14 Å
F ×1 at 0.0619 0.0666 0.6282; neighbours 1 Sc at 2.16 Å, 3 Ba at 2.59–2.82 Å
F ×1 at 0.9130 0.9304 0.2449; neighbours 1 Sc at 2.05 Å, 1 Mg at 2.06 Å, 1 Ba at 2.83 Å
F ×1 at 0.0199 0.7893 0.8343; neighbours 4 Ba at 2.60–2.80 Å
F ×1 at 0.0284 0.2274 0.3091; neighbours 1 Mg at 1.93 Å, 2 Ba at 2.51–2.53 Å
F ×1 at 0.9960 0.6377 0.1398; neighbours 1 Sc at 2.08 Å, 3 Ba at 2.63–3.22 Å
F ×1 at 0.4111 0.8101 0.2870; neighbours 1 Sc at 1.99 Å, 2 Ba at 2.65–3.22 Å
Volume 535.4 Å³ per formula unit, formation energy -3.456 eV/atom

### Ba6MgSc2C2O6F14
Space group P1 (No. 1), 31 atoms in the conventional cell
Cell: a = 5.840 Å, b = 8.804 Å, c = 11.181 Å, α = 95.01 °, β = 93.30 °, γ = 91.02 °
Ba ×1 at 0.7285 0.1802 0.5814; neighbours 6 F at 2.57–2.78 Å, 3 O at 2.74–2.95 Å
Ba ×1 at 0.2337 0.4547 0.7655; neighbours 4 F at 2.53–3.21 Å, 3 O at 2.80–3.00 Å
Ba ×1 at 0.7025 0.5339 0.2168; neighbours 4 F at 2.52–2.63 Å, 3 O at 2.85–2.96 Å
Ba ×1 at 0.2564 0.9838 0.8118; neighbours 7 F at 2.52–2.81 Å
Ba ×1 at 0.7177 0.0169 0.1892; neighbours 9 F at 2.54–3.09 Å
Ba ×1 at 0.2067 0.8333 0.3997; neighbours 7 F at 2.43–3.01 Å, 3 O at 2.88–3.06 Å
Mg ×1 at 0.7041 0.7072 0.9250; neighbours 3 F at 1.97–2.06 Å
Sc ×1 at 0.7117 0.7399 0.6362; neighbours 4 F at 2.03–2.09 Å, 3 O at 2.13–2.32 Å
Sc ×1 at 0.2282 0.2359 0.3166; neighbours 5 F at 1.98–2.09 Å, 2 O at 2.31–2.42 Å
C ×1 at 0.8398 0.5142 0.5033; neighbours 3 O at 1.24–1.31 Å
C ×1 at 0.3422 0.4841 0.4790; neighbours 3 O at 1.28 Å
O ×1 at 0.8352 0.3980 0.4321; neighbours 1 C at 1.24 Å, 2 Ba at 2.74–2.85 Å
O ×1 at 0.3207 0.3519 0.5187; neighbours 1 C at 1.29 Å, 1 Sc at 2.42 Å, 2 Ba at 2.90–2.93 Å
O ×1 at 0.8427 0.5089 0.6205; neighbours 1 C at 1.31 Å, 1 Sc at 2.18 Å, 2 Ba at 2.80–2.95 Å
O ×1 at 0.8300 0.6513 0.4682; neighbours 1 C at 1.30 Å, 1 Sc at 2.13 Å, 2 Ba at 2.88–2.96 Å
O ×1 at 0.3895 0.6036 0.5523; neighbours 1 C at 1.29 Å, 1 Sc at 2.32 Å, 2 Ba at 2.93–3.00 Å
O ×1 at 0.3072 0.4931 0.3658; neighbours 1 C at 1.28 Å, 1 Sc at 2.31 Å, 2 Ba at 2.96–3.06 Å
F ×1 at 0.5193 0.7891 0.2669; neighbours 3 Ba at 2.43–2.54 Å
F ×1 at 0.6261 0.9233 0.9580; neighbours 1 Mg at 1.97 Å, 2 Ba at 2.66–2.72 Å
F ×1 at 0.1930 0.0439 0.2013; neighbours 1 Sc at 2.03 Å, 3 Ba at 2.78–3.09 Å
F ×1 at 0.4718 0.2172 0.7598; neighbours 3 Ba at 2.52–2.57 Å
F ×1 at 0.4955 0.9136 0.6105; neighbours 1 Sc at 2.03 Å, 3 Ba at 2.74–2.85 Å
F ×1 at 0.4779 0.2755 0.2066; neighbours 1 Sc at 2.01 Å, 2 Ba at 2.60–2.69 Å
F ×1 at 0.9247 0.7517 0.7939; neighbours 1 Mg at 2.06 Å, 1 Sc at 2.09 Å, 2 Ba at 2.78–3.21 Å
F ×1 at 0.4907 0.7173 0.7738; neighbours 1 Mg at 2.05 Å, 1 Sc at 2.08 Å, 2 Ba at 2.73–2.75 Å
F ×1 at 0.9478 0.9071 0.6123; neighbours 1 Sc at 2.04 Å, 3 Ba at 2.78–2.92 Å
F ×1 at 0.9977 0.1033 0.4017; neighbours 1 Sc at 2.09 Å, 3 Ba at 2.67–2.84 Å
F ×1 at 0.0077 0.2068 0.7686; neighbours 3 Ba at 2.53–2.57 Å
F ×1 at 0.9571 0.7683 0.2162; neighbours 3 Ba at 2.47–2.65 Å
F ×1 at 0.9728 0.2977 0.2078; neighbours 1 Sc at 1.98 Å, 2 Ba at 2.63–2.85 Å
F ×1 at 0.4712 0.0943 0.3907; neighbours 1 Sc at 2.09 Å, 3 Ba at 2.59–2.78 Å
Volume 571.5 Å³ per formula unit, formation energy -3.447 eV/atom

### BaMnCO3F2
Space group P6_3/m (No. 176), 16 atoms in the conventional cell
Cell: a = 4.873 Å, c = 9.798 Å
Ba ×2 at 0.0000 0.0000 0.5000; neighbours 6 F at 2.84 Å, 6 O at 2.92 Å
Mn ×2 at 0.3333 0.6667 0.2500; neighbours 2 F at 2.04 Å, 3 O at 2.17 Å
C ×2 at 0.3333 0.6667 0.7500; neighbours 3 O at 1.28 Å
O ×6 at 0.8703 0.6300 0.2500; neighbours 1 C at 1.28 Å, 1 Mn at 2.17 Å, 2 Ba at 2.92 Å
F ×4 at 0.3333 0.6667 0.4580; neighbours 1 Mn at 2.04 Å, 3 Ba at 2.84 Å
Volume 100.8 Å³ per formula unit, formation energy -2.741 eV/atom